# Relaxed crystal structure (calculated, ±0.03 eV/atom)

### Li2Mn2P3O12
Space group P-1 (No. 2), 38 atoms in the conventional cell
Cell: a = 8.125 Å, b = 8.131 Å, c = 8.591 Å, α = 89.38 °, β = 63.13 °, γ = 60.60 °
Li ×2 at 0.3847 0.6922 0.8627; neighbours 5 O at 1.88–2.46 Å
Li ×2 at 0.0673 0.2655 0.8645; neighbours 4 O at 1.84–2.16 Å
Mn ×2 at 0.6897 0.6578 0.9574; neighbours 6 O at 1.86–1.93 Å
Mn ×2 at 0.7196 0.1407 0.4289; neighbours 6 O at 1.88–2.19 Å
P ×2 at 0.2063 0.5402 0.7483; neighbours 4 O at 1.48–1.60 Å
P ×2 at 0.7784 0.2658 0.7561; neighbours 4 O at 1.50–1.57 Å
P ×2 at 0.5108 0.9647 0.7464; neighbours 4 O at 1.50–1.57 Å
O ×2 at 0.2585 0.5298 0.9085; neighbours 1 P at 1.60 Å, 1 Mn at 1.90 Å, 2 Li at 1.98–2.16 Å
O ×2 at 0.6918 0.4879 0.8011; neighbours 1 P at 1.56 Å, 1 Mn at 1.93 Å, 1 Li at 2.01 Å
O ×2 at 0.0056 0.5224 0.8192; neighbours 1 P at 1.54 Å, 1 Mn at 1.93 Å, 1 Li at 1.97 Å
O ×2 at 0.6124 0.2303 0.9153; neighbours 1 P at 1.57 Å, 1 Mn at 1.86 Å, 1 Li at 2.03 Å
O ×2 at 0.3268 0.1742 0.8817; neighbours 1 P at 1.57 Å, 1 Mn at 1.87 Å, 1 Li at 1.94 Å
O ×2 at 0.9894 0.1445 0.7569; neighbours 1 P at 1.50 Å, 1 Li at 1.84 Å, 1 Mn at 2.19 Å
O ×2 at 0.3954 0.3828 0.5797; neighbours 1 P at 1.48 Å, 1 Mn at 2.09 Å
O ×2 at 0.7991 0.2105 0.5795; neighbours 1 P at 1.50 Å, 1 Mn at 1.88 Å
O ×2 at 0.6591 0.8353 0.8168; neighbours 1 P at 1.53 Å, 1 Mn at 1.87 Å
O ×2 at 0.3774 0.8860 0.7387; neighbours 1 P at 1.53 Å, 1 Li at 1.88 Å, 1 Mn at 1.98 Å
O ×2 at 0.6481 0.9784 0.5633; neighbours 1 P at 1.50 Å, 1 Mn at 1.88 Å
O ×2 at 0.1464 0.7480 0.7396; neighbours 1 P at 1.52 Å, 1 Mn at 1.90 Å, 1 Li at 2.46 Å
Volume 212.2 Å³ per formula unit, formation energy -2.368 eV/atom

### Li3Mn3P4O16
Space group P2_1 (No. 4), 52 atoms in the conventional cell
Cell: a = 5.996 Å, b = 11.341 Å, c = 8.315 Å, β = 100.60 °
Li ×2 at 0.1252 0.6258 0.4168; neighbours 5 O at 1.95–2.24 Å
Li ×2 at 0.6256 0.9178 0.5009; neighbours 4 O at 1.91–2.18 Å
Li ×2 at 0.7892 0.1185 0.2426; neighbours 5 O at 1.96–2.41 Å
Mn ×2 at 0.1097 0.9077 0.2157; neighbours 5 O at 1.91–2.03 Å
Mn ×2 at 0.5691 0.5844 0.2113; neighbours 5 O at 1.87–2.05 Å
Mn ×2 at 0.1186 0.3056 0.1614; neighbours 5 O at 1.84–2.09 Å
P ×2 at 0.6270 0.6427 0.5807; neighbours 4 O at 1.51–1.55 Å
P ×2 at 0.1404 0.8794 0.5814; neighbours 4 O at 1.50–1.57 Å
P ×2 at 0.4164 0.4048 0.9118; neighbours 4 O at 1.53–1.55 Å
P ×2 at 0.9623 0.0807 0.9098; neighbours 4 O at 1.51–1.58 Å
O ×2 at 0.6334 0.4412 0.3634; neighbours 1 P at 1.52 Å, 1 Mn at 2.05 Å, 1 Li at 2.10 Å
O ×2 at 0.3576 0.1747 0.5972; neighbours 1 P at 1.54 Å, 1 Mn at 1.88 Å
O ×2 at 0.9375 0.9580 0.5717; neighbours 1 P at 1.50 Å, 2 Li at 1.91–1.95 Å
O ×2 at 0.8516 0.3161 0.5852; neighbours 1 P at 1.57 Å, 1 Mn at 1.93 Å, 1 Li at 2.16 Å
O ×2 at 0.6580 0.7655 0.6639; neighbours 1 P at 1.55 Å, 1 Mn at 1.84 Å, 1 Li at 2.18 Å
O ×2 at 0.6029 0.0915 0.4095; neighbours 1 P at 1.51 Å, 3 Li at 1.96–2.11 Å
O ×2 at 0.1801 0.0633 0.3354; neighbours 1 P at 1.53 Å, 1 Mn at 2.03 Å, 1 Li at 2.41 Å
O ×2 at 0.8876 0.2822 0.2904; neighbours 1 P at 1.56 Å, 1 Mn at 1.92 Å, 1 Li at 1.97 Å
O ×2 at 0.7966 0.9323 0.2201; neighbours 1 P at 1.55 Å, 1 Mn at 1.91 Å, 1 Li at 2.12 Å
O ×2 at 0.8633 0.6250 0.1862; neighbours 1 P at 1.51 Å, 1 Mn at 1.87 Å, 1 Li at 2.24 Å
O ×2 at 0.2570 0.5779 0.2181; neighbours 1 P at 1.53 Å, 1 Mn at 1.88 Å, 1 Li at 2.03 Å
O ×2 at 0.3998 0.8562 0.1771; neighbours 1 P at 1.54 Å, 1 Mn at 1.92 Å
O ×2 at 0.9437 0.1622 0.0495; neighbours 1 P at 1.51 Å, 1 Li at 2.06 Å, 1 Mn at 2.06 Å
O ×2 at 0.9779 0.4513 0.0248; neighbours 1 P at 1.58 Å, 2 Mn at 2.03–2.09 Å
O ×2 at 0.5012 0.0219 0.0057; neighbours 1 P at 1.53 Å, 1 Mn at 1.91 Å
O ×2 at 0.6472 0.8134 0.9691; neighbours 1 P at 1.53 Å, 1 Mn at 1.93 Å
Volume 277.9 Å³ per formula unit, formation energy -2.417 eV/atom